# Relaxed crystal structures (computed, ±0.04 eV per atom)

Na6BaThC6O24
Space group R-3 (No. 148), 114 atoms in the conventional cell
Cell: a = 13.634 Å, c = 8.427 Å
Ba ×3; neighbours 12 O at 2.78–2.91 Å
Na ×18; neighbours 8 O at 2.29–2.71 Å
Th ×3; neighbours 12 O at 2.54–2.63 Å
C ×18; neighbours 3 O at 1.27–1.30 Å
O ×18; neighbours 1 C at 1.29 Å, 3 Na at 2.53–2.60 Å, 1 Th at 2.63 Å
O ×18; neighbours 1 C at 1.30 Å, 1 Na at 2.29 Å, 1 Th at 2.54 Å, 1 Ba at 2.78 Å
O ×18; neighbours 1 C at 1.27 Å, 2 Na at 2.29–2.46 Å
O ×18; neighbours 2 Na at 2.50–2.71 Å, 1 Ba at 2.91 Å
Volume 452.2 Å³ per formula unit, formation energy -55.61 eV per formula unit

---

BaC2O4
Space group P2_12_12_1 (No. 19), 28 atoms in the conventional cell
Cell: a = 7.180 Å, b = 7.336 Å, c = 7.607 Å
Ba ×4; neighbours 9 O at 2.69–2.90 Å
C ×4; neighbours 2 O at 1.24–1.27 Å, 1 C at 1.54 Å
C ×4; neighbours 2 O at 1.25 Å, 1 C at 1.54 Å
O ×4; neighbours 1 C at 1.27 Å, 3 Ba at 2.77–2.90 Å
O ×4; neighbours 1 C at 1.24 Å, 2 Ba at 2.69–2.87 Å
O ×4; neighbours 1 C at 1.25 Å, 2 Ba at 2.75–2.78 Å
O ×4; neighbours 1 C at 1.25 Å, 2 Ba at 2.73–2.79 Å
Volume 100.2 Å³ per formula unit, formation energy -14.27 eV per formula unit


# Relaxed crystal structure (±3 kJ/mol per atom)

### BaCO3
Space group Pnma (No. 62), 20 atoms in the conventional cell
Cell: a = 6.344 Å, b = 5.293 Å, c = 8.889 Å
Ba ×4 at 0.7543 0.2500 0.5836; neighbours 9 O at 2.73–2.85 Å
C ×4 at 0.9168 0.2500 0.2442; neighbours 3 O at 1.29 Å
O ×8 at 0.4165 0.0394 0.1833; neighbours 1 C at 1.29 Å, 3 Ba at 2.74–2.82 Å
O ×4 at 0.5902 0.7500 0.5995; neighbours 1 C at 1.29 Å, 3 Ba at 2.73–2.85 Å
Volume 74.6 Å³ per formula unit, formation energy -1229 kJ/mol